Relaxed crystal structures (computed, ±1.2 kcal/mol per atom)

KMg6Cu
Space group Pm (No. 6), 16 atoms in the conventional cell
Cell: a = 5.257 Å, b = 4.815 Å, c = 16.960 Å, β = 92.71 °
K ×1 at 0.6232 0.5000 0.2197
K ×1 at 0.1219 0.5000 0.7197
Mg ×1 at 0.2344 0.5000 0.3976
Mg ×1 at 0.8079 0.5000 0.5162
Mg ×1 at 0.6404 0.0000 0.0065
Mg ×1 at 0.0983 0.0000 0.1102
Mg ×1 at 0.1230 0.0000 0.2966
Mg ×1 at 0.6337 0.0000 0.4052
Mg ×1 at 0.7373 0.5000 0.8977
Mg ×1 at 0.3113 0.5000 0.0161
Mg ×1 at 0.1379 0.0000 0.5063
Mg ×1 at 0.5950 0.0000 0.6104
Mg ×1 at 0.6229 0.0000 0.7968
Mg ×1 at 0.1352 0.0000 0.9055
Cu ×1 at 0.8405 0.5000 0.0477
Cu ×1 at 0.3370 0.5000 0.5477
Volume 214.4 Å³ per formula unit, formation energy 26 kcal/mol

LiMg14CoO16
Space group Pmmm (No. 47), 32 atoms in the conventional cell
Cell: a = 4.156 Å, b = 8.323 Å, c = 8.356 Å
Li ×1 at 0.0000 0.0000 0.5000
Mg ×1 at 0.0000 0.5000 0.0000
Mg ×1 at 0.0000 0.5000 0.5000
Mg ×2 at 0.5000 0.0000 0.2573
Mg ×2 at 0.5000 0.5000 0.2520
Mg ×2 at 0.5000 0.2482 0.0000
Mg ×2 at 0.5000 0.2442 0.5000
Mg ×4 at 0.0000 0.2473 0.2554
Co ×1 at 0.0000 0.0000 0.0000
O ×2 at 0.0000 0.2367 0.0000
O ×2 at 0.0000 0.2543 0.5000
O ×4 at 0.5000 0.2492 0.2481
O ×1 at 0.5000 0.0000 0.0000
O ×1 at 0.5000 0.0000 0.5000
O ×1 at 0.5000 0.5000 0.0000
O ×1 at 0.5000 0.5000 0.5000
O ×2 at 0.0000 0.0000 0.2291
O ×2 at 0.0000 0.5000 0.2448
Volume 289.1 Å³ per formula unit, formation energy -2163 kcal/mol

La2TiO5
Space group Pnma (No. 62), 32 atoms in the conventional cell
Cell: a = 10.972 Å, b = 3.915 Å, c = 11.414 Å
La ×4 at 0.5977 0.2500 0.2838
La ×4 at 0.8632 0.7500 0.4400
Ti ×4 at 0.8080 0.7500 0.1273
O ×4 at 0.9640 0.7500 0.1679
O ×4 at 0.7214 0.7500 0.2706
O ×4 at 0.7619 0.2500 0.1240
O ×4 at 0.5092 0.7500 0.8976
O ×4 at 0.7747 0.7500 0.9662
Volume 122.6 Å³ per formula unit, formation energy -679 kcal/mol

EuCu5
Space group P6/mmm (No. 191), 6 atoms in the conventional cell
Cell: a = 5.174 Å, c = 4.045 Å
Eu ×1 at 0.0000 0.0000 0.0000
Cu ×3 at 0.0000 0.5000 0.5000
Cu ×2 at 0.3333 0.6667 0.0000
Volume 93.8 Å³ per formula unit, formation energy -12 kcal/mol
Same arrangement of atoms: DyZn5, TbCu5, KAu5, CaNi5

Relaxed crystal structures (±5 kJ/mol per atom)

Na4Ca2SiP4
Space group Cc (No. 9), 44 atoms in the conventional cell
Cell: a = 9.101 Å, b = 15.670 Å, c = 6.943 Å, β = 91.93 °
Na ×4 at 0.7914 0.2656 0.3890; neighbours 6 P at 2.92–3.40 Å, 1 Si at 3.16 Å, 4 Na at 3.19–3.44 Å, 4 Ca at 3.55–3.81 Å
Na ×4 at 0.7086 0.5720 0.1797; neighbours 4 P at 2.80–3.02 Å, 3 Ca at 3.30–3.45 Å, 6 Na at 3.35–4.14 Å
Na ×4 at 0.2906 0.5755 0.2266; neighbours 4 P at 2.83–2.97 Å, 4 Na at 3.19–3.97 Å, 3 Ca at 3.33–3.61 Å
Na ×4 at 0.0045 0.8549 0.2042; neighbours 4 P at 2.89–3.02 Å, 6 Na at 3.19–3.97 Å, 2 Ca at 3.34–3.45 Å
Ca ×4 at 0.2102 0.2623 0.3899; neighbours 6 P at 2.91–3.47 Å, 2 Si at 3.14–3.43 Å, 7 Na at 3.32–3.81 Å, 1 Ca at 3.86 Å
Ca ×4 at 0.9957 0.4751 0.3856; neighbours 6 P at 2.89–3.29 Å, 2 Si at 3.10–3.48 Å, 5 Na at 3.30–3.77 Å, 3 Ca at 3.56–3.86 Å
Si ×4 at 0.0035 0.6665 0.5009; neighbours 4 P at 2.25–2.30 Å, 4 Ca at 3.10–3.48 Å, 1 Na at 3.16 Å
P ×4 at 0.0017 0.6624 0.1724; neighbours 1 Si at 2.28 Å, 5 Na at 2.92–3.40 Å, 4 Ca at 2.93–3.47 Å
P ×4 at 0.2031 0.4052 0.1222; neighbours 1 Si at 2.27 Å, 4 Na at 2.87–3.24 Å, 3 Ca at 2.89–3.09 Å
P ×4 at 0.7947 0.4034 0.0892; neighbours 1 Si at 2.30 Å, 4 Na at 2.83–3.00 Å, 3 Ca at 2.93–3.03 Å
P ×4 at 0.9959 0.1976 0.1042; neighbours 1 Si at 2.25 Å, 5 Na at 2.80–3.17 Å, 2 Ca at 2.92–3.02 Å
Volume 247.4 Å³ per formula unit, formation energy -847 kJ/mol

Li3Fe2O3F3
Space group R3m (No. 160), 33 atoms in the conventional cell
Cell: a = 3.140 Å, c = 39.540 Å
Li ×3 at 0.3333 0.6667 0.5211; neighbours 4 F at 1.86 Å, 1 O at 2.37 Å
Li ×3 at 0.3333 0.6667 0.4031; neighbours 3 F at 1.88 Å, 1 O at 1.98 Å
Li ×3 at 0.6667 0.3333 0.4622; neighbours 4 F at 1.86–1.87 Å
Fe ×3 at 0.3333 0.6667 0.6656; neighbours 6 O at 1.99–2.14 Å
Fe ×3 at 0.6667 0.3333 0.5895; neighbours 4 O at 1.84–1.87 Å, 1 F at 2.26 Å
O ×3 at 0.3333 0.6667 0.5812; neighbours 3 Fe at 1.84 Å, 1 Li at 2.37 Å
O ×3 at 0.3333 0.6667 0.3531; neighbours 1 Li at 1.98 Å, 3 Fe at 1.99 Å
O ×3 at 0.6667 0.3333 0.6369; neighbours 4 Fe at 1.87–2.14 Å
F ×3 at 0.3333 0.6667 0.4742; neighbours 4 Li at 1.86–1.87 Å
F ×3 at 0.6667 0.3333 0.5323; neighbours 3 Li at 1.87 Å, 1 Fe at 2.26 Å
F ×3 at 0.6667 0.3333 0.4152; neighbours 4 Li at 1.86–1.88 Å
Volume 112.5 Å³ per formula unit, formation energy -2607 kJ/mol